Crystal structures (computed, from a machine-learned potential, ±0.03 eV/atom)

### LiCu2PO4
Space group Pnma (No. 62), 32 atoms in the conventional cell
Cell: a = 11.294 Å, b = 5.856 Å, c = 5.247 Å
Li ×4 at 0.9350 0.2500 0.3079; neighbours 4 O at 1.92–1.97 Å
Cu ×8 at 0.8233 0.0259 0.7368; neighbours 4 O at 1.96–2.42 Å
P ×4 at 0.5852 0.2500 0.6948; neighbours 4 O at 1.54 Å
O ×8 at 0.6510 0.0331 0.7829; neighbours 1 P at 1.54 Å, 1 Li at 1.93 Å, 2 Cu at 1.96–2.42 Å
O ×4 at 0.5743 0.2500 0.4020; neighbours 1 P at 1.54 Å, 1 Li at 1.92 Å, 2 Cu at 2.17 Å
O ×4 at 0.9622 0.2500 0.6786; neighbours 1 P at 1.54 Å, 1 Li at 1.97 Å, 2 Cu at 2.07 Å
Volume 86.8 Å³ per formula unit, formation energy -1.835 eV/atom

### LiCu2PO4
Space group P1 (No. 1), 32 atoms in the conventional cell
Cell: a = 5.415 Å, b = 6.192 Å, c = 10.167 Å, α = 88.82 °, β = 89.17 °, γ = 89.07 °
Li ×1 at 0.1525 0.0049 0.2486; neighbours 4 O at 1.95–2.08 Å
Li ×1 at 0.1632 0.9933 0.7489; neighbours 4 O at 1.97–2.08 Å
Li ×1 at 0.3315 0.2490 0.5026; neighbours 4 O at 1.91–2.03 Å
Li ×1 at 0.6865 0.2409 0.7504; neighbours 4 O at 1.95–2.01 Å
Cu ×1 at 0.3392 0.2797 0.9891; neighbours 4 O at 2.02–2.23 Å
Cu ×1 at 0.6446 0.2557 0.2494; neighbours 4 O at 2.01–2.15 Å
Cu ×1 at 0.7666 0.5099 0.0194; neighbours 4 O at 1.93–2.45 Å
Cu ×1 at 0.7861 0.5106 0.5118; neighbours 4 O at 1.98–2.32 Å
Cu ×1 at 0.6395 0.7726 0.2734; neighbours 4 O at 1.99–2.22 Å
Cu ×1 at 0.6652 0.7096 0.7759; neighbours 4 O at 2.01–2.25 Å
Cu ×1 at 0.3672 0.7466 0.4938; neighbours 4 O at 2.04–2.26 Å
Cu ×1 at 0.3510 0.7248 0.9909; neighbours 4 O at 2.08–2.22 Å
P ×1 at 0.8485 0.0020 0.9981; neighbours 4 O at 1.53–1.55 Å
P ×1 at 0.8444 0.0123 0.5059; neighbours 4 O at 1.53–1.55 Å
P ×1 at 0.1819 0.4861 0.7395; neighbours 4 O at 1.53–1.56 Å
P ×1 at 0.1573 0.4997 0.2539; neighbours 4 O at 1.53–1.55 Å
O ×1 at 0.8492 0.0073 0.3542; neighbours 1 P at 1.54 Å, 1 Li at 1.95 Å, 2 Cu at 2.05–2.15 Å
O ×1 at 0.1086 0.0163 0.5577; neighbours 1 P at 1.53 Å, 2 Li at 1.96 Å, 1 Cu at 2.26 Å
O ×1 at 0.8464 0.9963 0.8475; neighbours 1 P at 1.53 Å, 2 Li at 1.97 Å, 1 Cu at 2.18 Å
O ×1 at 0.1106 0.9990 0.0528; neighbours 1 P at 1.53 Å, 1 Li at 2.01 Å, 2 Cu at 2.22 Å
O ×1 at 0.6904 0.2080 0.5544; neighbours 1 P at 1.54 Å, 1 Cu at 1.99 Å, 2 Li at 2.01–2.03 Å
O ×1 at 0.7062 0.2051 0.0458; neighbours 1 P at 1.55 Å, 3 Cu at 1.93–2.12 Å
O ×1 at 0.3317 0.2848 0.7876; neighbours 1 P at 1.55 Å, 2 Li at 1.97–2.08 Å, 1 Cu at 2.05 Å
O ×1 at 0.2925 0.2970 0.3099; neighbours 1 P at 1.55 Å, 2 Li at 1.99–2.08 Å, 1 Cu at 2.01 Å
O ×1 at 0.1567 0.4954 0.1029; neighbours 1 P at 1.54 Å, 3 Cu at 2.02–2.29 Å
O ×1 at 0.8898 0.5015 0.3053; neighbours 1 P at 1.53 Å, 3 Cu at 2.13–2.17 Å
O ×1 at 0.1877 0.4933 0.5889; neighbours 1 P at 1.53 Å, 1 Li at 1.91 Å, 2 Cu at 2.07–2.32 Å
O ×1 at 0.9161 0.4685 0.7922; neighbours 1 P at 1.53 Å, 1 Li at 1.95 Å, 2 Cu at 2.01–2.45 Å
O ×1 at 0.2811 0.7106 0.2960; neighbours 1 P at 1.55 Å, 1 Li at 1.99 Å, 2 Cu at 1.99–2.09 Å
O ×1 at 0.2949 0.6986 0.7897; neighbours 1 P at 1.56 Å, 1 Li at 1.99 Å, 2 Cu at 2.01–2.08 Å
O ×1 at 0.7102 0.8115 0.5630; neighbours 1 P at 1.55 Å, 3 Cu at 1.98–2.25 Å
O ×1 at 0.7027 0.8094 0.0581; neighbours 1 P at 1.55 Å, 3 Cu at 1.93–2.22 Å
Volume 85.2 Å³ per formula unit, formation energy -1.832 eV/atom

### LiCuPO4
Space group P2_1/c (No. 14), 56 atoms in the conventional cell
Cell: a = 7.518 Å, b = 4.829 Å, c = 16.820 Å, β = 92.98 °
Li ×4 at 0.0112 0.2863 0.5934; neighbours 4 O at 1.85–2.26 Å
Li ×4 at 0.4869 0.9515 0.8177; neighbours 4 O at 2.00–2.05 Å
Cu ×4 at 0.8432 0.3744 0.7826; neighbours 5 O at 1.93–2.33 Å
Cu ×4 at 0.6260 0.7373 0.5139; neighbours 5 O at 1.89–2.25 Å
P ×4 at 0.7466 0.9499 0.6819; neighbours 4 O at 1.51–1.56 Å
P ×4 at 0.7629 0.2157 0.9423; neighbours 4 O at 1.50–1.60 Å
O ×4 at 0.9391 0.0704 0.6862; neighbours 1 P at 1.56 Å, 2 Cu at 1.94–2.33 Å, 1 Li at 1.98 Å
O ×4 at 0.8351 0.0955 0.0199; neighbours 1 P at 1.50 Å, 1 Li at 1.85 Å, 1 Cu at 2.25 Å
O ×4 at 0.8711 0.1238 0.8720; neighbours 1 P at 1.53 Å, 1 Li at 1.93 Å, 1 Cu at 1.93 Å
O ×4 at 0.6595 0.9878 0.5996; neighbours 1 P at 1.51 Å, 1 Cu at 1.89 Å
O ×4 at 0.7424 0.6480 0.7081; neighbours 1 P at 1.52 Å, 1 Cu at 1.95 Å, 1 Li at 2.00 Å
O ×4 at 0.7505 0.5330 0.9388; neighbours 1 P at 1.54 Å, 1 Cu at 1.96 Å, 1 Li at 2.26 Å
O ×4 at 0.6426 0.1345 0.7397; neighbours 1 P at 1.56 Å, 1 Cu at 2.01 Å, 2 Li at 2.01–2.03 Å
O ×4 at 0.5729 0.0692 0.9301; neighbours 1 P at 1.60 Å, 2 Cu at 1.98–2.07 Å, 1 Li at 2.05 Å
Volume 76.2 Å³ per formula unit, formation energy -2.112 eV/atom

### LiCuP3O9
Space group Pnma (No. 62), 56 atoms in the conventional cell
Cell: a = 8.907 Å, b = 7.016 Å, c = 12.319 Å
Li ×4 at 0.4383 0.2500 0.0164; neighbours 3 O at 1.83–1.99 Å
Cu ×4 at 0.5109 0.2500 0.2200; neighbours 6 O at 1.95–2.41 Å
P ×8 at 0.7552 0.0405 0.8410; neighbours 4 O at 1.47–1.60 Å
P ×4 at 0.3038 0.2500 0.4681; neighbours 4 O at 1.46–1.62 Å
O ×8 at 0.6435 0.0396 0.2583; neighbours 1 P at 1.47 Å, 1 Cu at 1.95 Å
O ×8 at 0.8866 0.0644 0.3677; neighbours 1 P at 1.50 Å, 1 Li at 1.99 Å, 1 Cu at 2.02 Å
O ×8 at 0.3436 0.0752 0.5488; neighbours 2 P at 1.59–1.62 Å
O ×4 at 0.7076 0.2500 0.8041; neighbours 2 P at 1.60 Å
O ×4 at 0.4090 0.2500 0.3773; neighbours 1 P at 1.46 Å, 1 Cu at 2.14 Å
O ×4 at 0.1387 0.2500 0.4524; neighbours 1 P at 1.48 Å, 1 Li at 1.83 Å, 1 Cu at 2.41 Å
Volume 192.5 Å³ per formula unit, formation energy -2.212 eV/atom

### Li2CuP2O7
Space group P2_1/c (No. 14), 48 atoms in the conventional cell
Cell: a = 4.947 Å, b = 13.058 Å, c = 8.990 Å, β = 119.36 °
Li ×4 at 0.5507 0.1098 0.3659; neighbours 5 O at 1.94–2.47 Å
Li ×4 at 0.9315 0.2960 0.6746; neighbours 4 O at 1.90–2.00 Å
Cu ×4 at 0.5414 0.1523 0.7498; neighbours 5 O at 1.93–2.31 Å
P ×4 at 0.7561 0.8291 0.0253; neighbours 4 O at 1.50–1.60 Å
P ×4 at 0.9846 0.5234 0.7774; neighbours 4 O at 1.49–1.63 Å
O ×4 at 0.8092 0.9477 0.0751; neighbours 2 P at 1.60–1.63 Å
O ×4 at 0.7653 0.1067 0.6346; neighbours 1 P at 1.54 Å, 1 Cu at 1.94 Å, 1 Li at 2.11 Å
O ×4 at 0.0609 0.7094 0.5434; neighbours 1 P at 1.52 Å, 1 Li at 1.98 Å, 1 Cu at 2.07 Å
O ×4 at 0.3106 0.2796 0.3419; neighbours 1 P at 1.53 Å, 1 Cu at 1.93 Å, 2 Li at 2.00–2.47 Å
O ×4 at 0.4850 0.6823 0.3482; neighbours 1 P at 1.50 Å, 2 Li at 1.99–2.07 Å, 1 Cu at 2.31 Å
O ×4 at 0.7339 0.9691 0.3288; neighbours 1 P at 1.52 Å, 1 Cu at 1.98 Å, 1 Li at 2.15 Å
O ×4 at 0.1183 0.0803 0.2901; neighbours 1 P at 1.49 Å, 2 Li at 1.90–1.94 Å
Volume 126.5 Å³ per formula unit, formation energy -2.330 eV/atom

### LiCuPO4
Space group Pna2_1 (No. 33), 28 atoms in the conventional cell
Cell: a = 10.354 Å, b = 5.183 Å, c = 6.049 Å
Li ×4 at 0.3225 0.2911 0.5184; neighbours 4 O at 1.89–2.02 Å
Cu ×4 at 0.0786 0.1751 0.7472; neighbours 4 O at 1.91–1.97 Å
P ×4 at 0.4327 0.7991 0.7475; neighbours 4 O at 1.53 Å
O ×4 at 0.8559 0.7827 0.9549; neighbours 1 P at 1.54 Å, 1 Cu at 1.91 Å, 1 Li at 1.92 Å
O ×4 at 0.0696 0.5926 0.2215; neighbours 1 P at 1.53 Å, 1 Li at 1.95 Å, 1 Cu at 1.96 Å
O ×4 at 0.3667 0.6696 0.5484; neighbours 1 P at 1.54 Å, 1 Cu at 1.91 Å, 1 Li at 2.02 Å
O ×4 at 0.0729 0.7953 0.7619; neighbours 1 P at 1.53 Å, 1 Li at 1.89 Å, 1 Cu at 1.97 Å
Volume 81.2 Å³ per formula unit, formation energy -2.094 eV/atom

### LiCuP2O6
Space group P2_1/c (No. 14), 80 atoms in the conventional cell
Cell: a = 13.606 Å, b = 5.066 Å, c = 13.934 Å, β = 93.14 °
Li ×4 at 0.9312 0.3032 0.3432; neighbours 4 O at 1.88–2.13 Å
Li ×4 at 0.4228 0.7071 0.4002; neighbours 5 O at 1.94–2.31 Å
Cu ×4 at 0.5810 0.2232 0.3285; neighbours 3 O at 2.00–2.26 Å
Cu ×4 at 0.1025 0.7111 0.4218; neighbours 3 O at 1.90–2.30 Å
P ×4 at 0.8433 0.7923 0.4287; neighbours 4 O at 1.47–1.62 Å
P ×4 at 0.3685 0.2442 0.5346; neighbours 4 O at 1.48–1.61 Å
P ×4 at 0.8628 0.7663 0.2234; neighbours 4 O at 1.47–1.62 Å
P ×4 at 0.6499 0.6878 0.1739; neighbours 4 O at 1.48–1.61 Å
O ×4 at 0.5505 0.8955 0.4091; neighbours 1 P at 1.49 Å, 1 Li at 1.98 Å, 1 Cu at 2.06 Å
O ×4 at 0.7272 0.8205 0.4098; neighbours 2 P at 1.59 Å
O ×4 at 0.8717 0.5114 0.4356; neighbours 1 P at 1.48 Å, 1 Li at 1.88 Å, 1 Cu at 2.30 Å
O ×4 at 0.8752 0.9118 0.3270; neighbours 2 P at 1.62 Å, 1 Li at 2.13 Å
O ×4 at 0.1206 0.0231 0.4960; neighbours 1 P at 1.47 Å, 1 Cu at 1.90 Å
O ×4 at 0.3791 0.5292 0.5146; neighbours 1 P at 1.48 Å, 1 Li at 1.95 Å
O ×4 at 0.7524 0.8390 0.1903; neighbours 2 P at 1.59 Å
O ×4 at 0.6445 0.4403 0.2296; neighbours 1 P at 1.48 Å, 1 Cu at 2.00 Å, 1 Li at 2.31 Å
O ×4 at 0.9294 0.9167 0.1617; neighbours 1 P at 1.49 Å, 1 Cu at 1.93 Å, 1 Li at 1.99 Å
O ×4 at 0.8767 0.4797 0.2333; neighbours 1 P at 1.47 Å, 1 Li at 1.89 Å
O ×4 at 0.3460 0.0858 0.4356; neighbours 2 P at 1.61 Å, 1 Li at 2.25 Å
O ×4 at 0.5727 0.8935 0.1796; neighbours 1 P at 1.48 Å, 1 Li at 1.94 Å, 1 Cu at 2.26 Å
Volume 119.9 Å³ per formula unit, formation energy -2.191 eV/atom

### Li2CuP4O12
Space group Cc (No. 9), 76 atoms in the conventional cell
Cell: a = 9.099 Å, b = 13.683 Å, c = 8.104 Å, β = 104.46 °
Li ×4 at 0.8290 0.2801 0.9735; neighbours 5 O at 1.91–2.25 Å
Li ×4 at 0.2269 0.3771 0.6248; neighbours 4 O at 1.83–2.19 Å
Cu ×4 at 0.0370 0.8690 0.7582; neighbours 5 O at 1.92–2.26 Å
P ×4 at 0.6543 0.5771 0.6883; neighbours 4 O at 1.48–1.60 Å
P ×4 at 0.8939 0.6998 0.9002; neighbours 4 O at 1.46–1.58 Å
P ×4 at 0.1775 0.7069 0.5896; neighbours 4 O at 1.46–1.60 Å
P ×4 at 0.3723 0.5692 0.8078; neighbours 4 O at 1.48–1.59 Å
O ×4 at 0.6515 0.4688 0.6800; neighbours 1 P at 1.48 Å, 1 Cu at 1.92 Å
O ×4 at 0.6674 0.6318 0.5351; neighbours 1 P at 1.48 Å, 1 Li at 2.06 Å, 1 Cu at 2.26 Å
O ×4 at 0.7879 0.6077 0.8466; neighbours 2 P at 1.58 Å
O ×4 at 0.3581 0.6168 0.9669; neighbours 1 P at 1.48 Å, 2 Li at 1.96–2.25 Å
O ×4 at 0.8860 0.7621 0.7435; neighbours 1 P at 1.52 Å, 1 Cu at 1.99 Å, 2 Li at 2.19 Å
O ×4 at 0.0414 0.3347 0.5005; neighbours 1 P at 1.46 Å, 1 Li at 1.83 Å
O ×4 at 0.0118 0.1151 0.7516; neighbours 2 P at 1.58 Å
O ×4 at 0.0332 0.3022 0.9610; neighbours 1 P at 1.46 Å, 1 Li at 1.91 Å
O ×4 at 0.1883 0.7715 0.7420; neighbours 1 P at 1.50 Å, 1 Cu at 1.94 Å, 1 Li at 1.99 Å
O ×4 at 0.8143 0.7636 0.0134; neighbours 2 P at 1.57 Å
O ×4 at 0.2324 0.5994 0.6559; neighbours 2 P at 1.59 Å
O ×4 at 0.3774 0.4596 0.8008; neighbours 1 P at 1.50 Å, 1 Cu at 2.00 Å, 1 Li at 2.05 Å
Volume 244.3 Å³ per formula unit, formation energy -2.334 eV/atom

Polymorphs of Li2CuPO4 (±5 kJ/mol)

A) P1, 80.8 Å³ per formula unit, energy above the lowest 9.8 kJ/mol; a = 5.356 Å, b = 6.089 Å, c = 9.910 Å, α = 89.7 °, β = 89.8 °, γ = 89.4 °
   Li: 4 O at 1.92–2.06 Å
   Cu: 4 O at 2.02–2.16 Å
   P: 4 O at 1.54 Å
   O: 1 P at 1.54 Å, 1 to 3 Li at 1.92–2.06 Å, 0 to 2 Cu at 2.02–2.16 Å
B) P1, 80.7 Å³ per formula unit, energy above the lowest 9.3 kJ/mol; a = 5.348 Å, b = 6.075 Å, c = 9.932 Å, α = 89.7 °, β = 89.7 °, γ = 89.4 °
   Li: 4 O at 1.91–2.03 Å
   Cu: 4 O at 2.01–2.16 Å
   P: 4 O at 1.53–1.55 Å
   O: 1 P at 1.53–1.55 Å, 1 to 3 Li at 1.91–2.03 Å, 0 to 2 Cu at 2.01–2.16 Å
C) P3_121, 83.5 Å³ per formula unit, energy above the lowest 28.0 kJ/mol; a = 4.932 Å, c = 11.891 Å
   Li: 4 O at 1.91–2.01 Å
   Cu: 2 O at 1.90 Å
   P: 4 O at 1.52–1.57 Å
   O: 1 P at 1.52–1.57 Å, 0 to 1 Cu at 1.90 Å, 2 Li at 1.91–2.01 Å
D) Pnma, 81.5 Å³ per formula unit, energy above the lowest 4.0 kJ/mol; a = 10.382 Å, b = 6.210 Å, c = 5.053 Å
   Li: 4 O at 1.92–2.00 Å
   Cu: 4 O at 1.99–2.44 Å
   P: 4 O at 1.53–1.55 Å
   O: 1 P at 1.53–1.55 Å, 2 Li at 1.92–2.00 Å, 1 Cu at 1.99–2.44 Å
E) P1, 80.5 Å³ per formula unit, energy above the lowest 6.8 kJ/mol; a = 4.981 Å, b = 5.233 Å, c = 6.180 Å, α = 88.9 °, β = 89.7 °, γ = 89.5 °
   Li: 4 O at 1.88–2.06 Å
   Cu: 4 O at 2.03–2.22 Å
   P: 4 O at 1.53–1.55 Å
   O: 1 P at 1.53–1.55 Å, 1 to 3 Li at 1.88–2.06 Å, 0 to 2 Cu at 2.03–2.22 Å
F) Pmn2_1, 79.9 Å³ per formula unit, energy above the lowest 0.0 kJ/mol; a = 6.195 Å, b = 5.193 Å, c = 4.970 Å
   Li: 4 O at 1.92–1.96 Å
   Cu: 4 O at 2.05–2.23 Å
   P: 4 O at 1.53 Å
   O: 1 P at 1.53 Å, 2 Li at 1.92–1.96 Å, 1 Cu at 2.05–2.23 Å